## Polymorphs of BaTbO3 (calculated, from a machine-learned potential, ±3 kJ/mol)

1) Pnma, 78.0 Å³ per formula unit, energy above the lowest 0.0 kJ/mol; a = 6.037 Å, b = 8.516 Å, c = 6.071 Å
   Ba (0.998, 0.250, 0.003): 12 O at 2.72–3.35 Å
   Tb (0.000, 0.500, 0.500): 6 O at 2.15 Å
   O (0.753, 0.971, 0.753): 2 Tb at 2.15 Å, 4 Ba at 2.83–3.23 Å
   O (0.501, 0.250, 0.945): 2 Tb at 2.16 Å, 4 Ba at 2.72–3.35 Å

2) Imma, 78.0 Å³ per formula unit, energy above the lowest 0.0 kJ/mol; a = 6.037 Å, b = 8.516 Å, c = 6.071 Å
   Ba (0.000, 0.750, 0.997): 12 O at 2.72–3.35 Å
   Tb (0.500, 0.500, 0.000): 6 O at 2.15 Å
   O (0.750, 0.529, 0.750): 2 Tb at 2.15 Å, 4 Ba at 2.84–3.21 Å
   O (0.500, 0.750, 0.055): 2 Tb at 2.16 Å, 4 Ba at 2.72–3.35 Å

3) Pm-3m, 78.7 Å³ per formula unit, energy above the lowest 4.5 kJ/mol; a = 4.285 Å
   Ba (0.500, 0.500, 0.500): 12 O at 3.03 Å
   Tb (0.000, 0.000, 0.000): 6 O at 2.14 Å
   O (0.000, 0.000, 0.500): 2 Tb at 2.14 Å, 4 Ba at 3.03 Å

4) P-1, 78.0 Å³ per formula unit, energy above the lowest 0.0 kJ/mol; a = 6.019 Å, b = 6.027 Å, c = 6.044 Å, α = 60.1 °, β = 60.3 °, γ = 90.0 °
   Ba (0.749, 0.248, 0.500): 12 O at 2.75–3.32 Å
   Tb (0.500, 0.500, 0.000): 6 O at 2.15 Å
   Tb (0.000, 0.000, 0.000): 6 O at 2.15 Å
   O (0.256, 0.228, 0.500): 2 Tb at 2.15 Å, 4 Ba at 2.87–3.16 Å
   O (0.295, 0.220, 0.986): 2 Tb at 2.15 Å, 4 Ba at 2.77–3.30 Å
   O (0.799, 0.299, 0.975): 2 Tb at 2.15 Å, 4 Ba at 2.75–3.32 Å

5) R-3c, 78.1 Å³ per formula unit, energy above the lowest 0.2 kJ/mol; a = 6.058 Å, c = 14.740 Å
   Ba (0.000, 0.000, 0.250): 12 O at 2.76–3.30 Å
   Tb (0.000, 0.000, 0.500): 6 O at 2.15 Å
   O (0.667, 0.878, 0.583): 2 Tb at 2.15 Å, 4 Ba at 2.76–3.30 Å

6) I4/mcm, 78.0 Å³ per formula unit, energy above the lowest 0.1 kJ/mol; a = 6.016 Å, c = 8.619 Å
   Ba (0.500, 0.000, 0.250): 12 O at 2.80–3.28 Å
   Tb (0.500, 0.500, 0.500): 6 O at 2.15 Å
   O (0.710, 0.210, 0.000): 2 Tb at 2.15 Å, 4 Ba at 2.80–3.28 Å
   O (0.000, 0.000, 0.250): 2 Tb at 2.15 Å, 4 Ba at 3.01 Å


## Polymorphs of BaThO3 (±7 meV/atom)

A) Pm-3m, 94.2 Å³ per formula unit, energy above the lowest 105 meV/atom
   Ba: 12 O at 3.22 Å
   Th: 6 O at 2.28 Å
   O: 2 Th at 2.28 Å, 4 Ba at 3.22 Å
B) Pnma, 89.9 Å³ per formula unit, energy above the lowest 0 meV/atom
   Ba: 9 O at 2.66–3.63 Å
   Th: 6 O at 2.31 Å
   O: 2 Th at 2.32 Å, 3 Ba at 2.66–3.63 Å
   O: 2 Th at 2.31 Å, 3 Ba at 2.68–3.22 Å


## Polymorphs of BaTi14O28 (±7 kcal/mol)

1) P-1, 527.8 Å³ per formula unit, relative energy 0.5 kcal/mol
   Ba: 12 O at 2.89–3.45 Å
   Ti: 6 O at 1.86–2.07 Å, 0 to 2 Ti at 2.84–2.89 Å
   O: 3 Ti at 1.86–2.07 Å, 0 to 1 Ba at 2.89–3.45 Å

2) P-1, 527.8 Å³ per formula unit, relative energy 0.0 kcal/mol
   Ba: 12 O at 2.89–3.43 Å
   Ti: 6 O at 1.86–2.09 Å, 0 to 1 Ti at 2.81–2.88 Å
   O: 3 Ti at 1.86–2.09 Å, 0 to 1 Ba at 2.89–3.43 Å